## Crystal structures (computed, ±0.05 eV per atom)

### DyC4H
Space group Pm (No. 6), 6 atoms in the conventional cell
Cell: a = 4.052 Å, b = 5.114 Å, c = 4.075 Å, β = 100.58 °
Dy ×1; neighbours 10 C at 2.50–2.85 Å, 4 Dy at 4.05–4.07 Å
H ×1; neighbours 1 C at 1.07 Å
C ×1; neighbours 1 C at 1.25 Å, 3 Dy at 2.50–2.72 Å
C ×1; neighbours 1 H at 1.07 Å, 1 C at 1.24 Å, 2 Dy at 2.85 Å
C ×1; neighbours 1 C at 1.24 Å, 2 Dy at 2.56 Å
C ×1; neighbours 1 C at 1.25 Å, 3 Dy at 2.50–2.73 Å
Volume 83.0 Å³ per formula unit, formation energy 1.97 eV per formula unit

---

### NiCu2Sn
Space group Fm-3m (No. 225), 16 atoms in the conventional cell
Cell: a = 6.000 Å
Cu ×8; neighbours 4 Ni at 2.60 Å, 4 Sn at 2.60 Å, 6 Cu at 3.00 Å
Ni ×4; neighbours 8 Cu at 2.60 Å, 6 Sn at 3.00 Å
Sn ×4; neighbours 8 Cu at 2.60 Å, 6 Ni at 3.00 Å
Volume 54.0 Å³ per formula unit, formation energy -0.19 eV per formula unit
Same arrangement of atoms: LiSc2Ru, Hf2ReRu, Sc2RuNi, LiHf2Tc

---

### Mo3Mn3B8
Space group Pmm2 (No. 25), 14 atoms in the conventional cell
Cell: a = 3.021 Å, b = 3.118 Å, c = 13.148 Å
Mn ×1; neighbours 7 B at 2.15–2.24 Å, 8 Mn at 2.71–3.12 Å, 2 Mo at 2.85 Å
Mn ×1; neighbours 7 B at 2.16–2.41 Å, 6 Mo at 2.79–2.85 Å, 4 Mn at 3.02–3.12 Å
Mn ×1; neighbours 7 B at 2.15–2.23 Å, 8 Mn at 2.71–3.12 Å, 2 Mo at 2.83 Å
B ×1; neighbours 3 B at 1.79–1.82 Å, 2 Mn at 2.15 Å, 4 Mo at 2.36 Å
B ×1; neighbours 3 B at 1.81 Å, 6 Mo at 2.27–2.35 Å
B ×1; neighbours 3 B at 1.78–1.82 Å, 2 Mn at 2.15 Å, 4 Mo at 2.36 Å
B ×1; neighbours 3 B at 1.78–1.82 Å, 2 Mn at 2.16 Å, 4 Mo at 2.35 Å
B ×1; neighbours 2 B at 1.79 Å, 5 Mn at 2.15–2.23 Å, 2 Mo at 2.43 Å
B ×1; neighbours 2 B at 1.81 Å, 6 Mo at 2.27–2.45 Å, 1 Mn at 2.41 Å
B ×1; neighbours 2 B at 1.78 Å, 5 Mn at 2.17–2.24 Å, 2 Mo at 2.44 Å
B ×1; neighbours 2 B at 1.78 Å, 4 Mn at 2.24 Å, 3 Mo at 2.31–2.43 Å
Mo ×1; neighbours 7 B at 2.27–2.31 Å, 4 Mn at 2.79 Å, 6 Mo at 2.96–3.12 Å
Mo ×1; neighbours 12 B at 2.35–2.45 Å, 2 Mn at 2.85 Å, 6 Mo at 2.96–3.12 Å
Mo ×1; neighbours 12 B at 2.35–2.43 Å, 4 Mn at 2.83 Å, 4 Mo at 3.02–3.12 Å
Volume 123.8 Å³ per formula unit, formation energy -5.87 eV per formula unit

---

### DyBO3
Space group P-1 (No. 2), 60 atoms in the conventional cell
Cell: a = 7.197 Å, b = 8.949 Å, c = 9.815 Å, α = 81.38 °, β = 85.76 °, γ = 76.93 °
Dy ×2; neighbours 10 O at 2.27–2.95 Å
Dy ×2; neighbours 10 O at 2.26–3.07 Å
Dy ×2; neighbours 8 O at 2.29–2.47 Å
Dy ×2; neighbours 8 O at 2.31–2.47 Å
Dy ×2; neighbours 8 O at 2.18–3.02 Å
Dy ×2; neighbours 8 O at 2.27–2.53 Å
B ×2; neighbours 4 O at 1.43–1.53 Å
B ×2; neighbours 3 O at 1.35–1.40 Å
B ×2; neighbours 3 O at 1.37–1.40 Å
B ×2; neighbours 4 O at 1.45–1.54 Å
B ×2; neighbours 4 O at 1.43–1.53 Å
B ×2; neighbours 4 O at 1.42–1.53 Å
O ×2; neighbours 1 B at 1.45 Å, 3 Dy at 2.26–2.47 Å
O ×2; neighbours 1 B at 1.45 Å, 3 Dy at 2.27–2.43 Å
O ×2; neighbours 2 B at 1.51–1.54 Å, 2 Dy at 2.42–2.48 Å
O ×2; neighbours 2 B at 1.40–1.53 Å, 2 Dy at 2.50–2.69 Å
O ×2; neighbours 1 B at 1.42 Å, 3 Dy at 2.32–2.49 Å
O ×2; neighbours 1 B at 1.43 Å, 3 Dy at 2.31–2.43 Å
O ×2; neighbours 2 B at 1.40–1.53 Å, 2 Dy at 2.38–2.45 Å
O ×2; neighbours 2 B at 1.48–1.53 Å, 2 Dy at 2.39–2.46 Å
O ×2; neighbours 1 B at 1.45 Å, 3 Dy at 2.27–2.95 Å
O ×2; neighbours 1 B at 1.37 Å, 3 Dy at 2.26–3.05 Å
O ×2; neighbours 1 B at 1.46 Å, 3 Dy at 2.30–2.33 Å
O ×2; neighbours 1 B at 1.37 Å, 3 Dy at 2.36–2.41 Å
O ×2; neighbours 1 B at 1.36 Å, 3 Dy at 2.30–2.46 Å
O ×2; neighbours 1 B at 1.44 Å, 3 Dy at 2.18–2.61 Å
O ×2; neighbours 1 B at 1.35 Å, 3 Dy at 2.35–2.47 Å
O ×2; neighbours 1 B at 1.43 Å, 3 Dy at 2.33–2.39 Å
O ×2; neighbours 1 B at 1.49 Å, 4 Dy at 2.32–3.07 Å
O ×2; neighbours 1 B at 1.51 Å, 4 Dy at 2.30–3.02 Å
Volume 50.7 Å³ per formula unit, formation energy -17.07 eV per formula unit

---

### Na2Be3Si3O8
Space group C2 (No. 5), 64 atoms in the conventional cell
Cell: a = 13.388 Å, b = 10.118 Å, c = 9.374 Å, β = 133.91 °
Na ×4; neighbours 4 O at 2.39–2.88 Å
Na ×4; neighbours 4 O at 2.45–2.70 Å
Be ×4; neighbours 2 O at 1.65–1.68 Å
Be ×4; neighbours 1 Be at 1.84 Å
Be ×4; neighbours 4 O at 1.53–1.69 Å
Si ×4; neighbours 4 O at 1.59–1.65 Å
Si ×4; neighbours 4 O at 1.60–1.63 Å
Si ×4; neighbours 4 O at 1.57–1.65 Å
O ×4; neighbours 1 Si at 1.62 Å, 2 Be at 1.62–1.65 Å
O ×4; neighbours 1 Be at 1.53 Å, 1 Si at 1.57 Å, 1 Na at 2.62 Å
O ×4; neighbours 1 Si at 1.60 Å, 2 Be at 1.68–1.69 Å, 1 Na at 2.88 Å
O ×4; neighbours 2 Si at 1.60–1.63 Å, 1 Na at 2.70 Å
O ×4; neighbours 1 Si at 1.59 Å, 1 Be at 1.63 Å, 2 Na at 2.39–2.46 Å
O ×4; neighbours 2 Si at 1.61–1.65 Å, 1 Na at 2.66 Å
O ×4; neighbours 2 Si at 1.62–1.64 Å, 1 Na at 2.45 Å
O ×4; neighbours 2 Si at 1.63–1.65 Å, 1 Na at 2.52 Å
Volume 228.7 Å³ per formula unit, formation energy -38.11 eV per formula unit

---

### Li5SnP3
Space group C2/c (No. 15), 36 atoms in the conventional cell
Cell: a = 13.217 Å, b = 5.939 Å, c = 8.391 Å, β = 108.36 °
Li ×8; neighbours 4 P at 2.51–2.63 Å, 5 Li at 2.90–3.04 Å, 1 Sn at 3.04 Å
Li ×8; neighbours 4 P at 2.55–2.67 Å, 5 Li at 2.86–3.04 Å, 1 Sn at 3.01 Å
Li ×4; neighbours 4 P at 2.57–2.60 Å, 2 Sn at 2.88–3.06 Å, 4 Li at 2.88–2.96 Å
Sn ×4; neighbours 4 P at 2.45–2.62 Å, 6 Li at 2.88–3.06 Å
P ×4; neighbours 6 Li at 2.57–2.63 Å, 2 Sn at 2.62 Å
P ×8; neighbours 1 Sn at 2.45 Å, 7 Li at 2.51–2.67 Å
Volume 156.3 Å³ per formula unit, formation energy -5.47 eV per formula unit